# Crystal structures (calculated, from a machine-learned potential, ±3 kJ/mol per atom)

NaPrTi2O6
Space group Pmn2_1 (No. 31), 20 atoms in the conventional cell
Cell: a = 7.647 Å, b = 5.457 Å, c = 5.381 Å
Na ×2 at 0.5000 0.7715 0.5021; neighbours 9 O at 2.33–2.94 Å
Pr ×2 at 0.5000 0.2932 0.0102; neighbours 12 O at 2.38–3.29 Å
Ti ×4 at 0.2477 0.2407 0.5126; neighbours 6 O at 1.87–2.06 Å
O ×4 at 0.2821 0.5360 0.2779; neighbours 2 Ti at 1.89–2.06 Å, 1 Na at 2.43 Å, 2 Pr at 2.57–2.66 Å
O ×4 at 0.7143 0.0423 0.2038; neighbours 2 Ti at 1.87–2.00 Å, 2 Pr at 2.38–3.29 Å, 2 Na at 2.64–2.73 Å
O ×2 at 0.5000 0.2367 0.5653; neighbours 2 Ti at 1.95 Å, 2 Pr at 2.41–3.00 Å, 2 Na at 2.56–2.94 Å
O ×2 at 0.5000 0.7362 0.9336; neighbours 2 Ti at 1.95 Å, 1 Na at 2.33 Å, 2 Pr at 2.45–3.07 Å
Volume 112.3 Å³ per formula unit, formation energy -3184 kJ/mol

NaPrTi4O12
Space group P4/mmm (No. 123), 18 atoms in the conventional cell
Cell: a = 5.340 Å, c = 7.834 Å
Na ×1 at 0.5000 0.5000 0.0000; neighbours 12 O at 2.67–2.91 Å
Pr ×1 at 0.0000 0.0000 0.5000; neighbours 12 O at 2.54–2.67 Å
Ti ×4 at 0.0000 0.5000 0.7646; neighbours 6 O at 1.84–2.07 Å
O ×8 at 0.2423 0.2423 0.7240; neighbours 2 Ti at 1.92 Å, 1 Pr at 2.54 Å, 1 Na at 2.91 Å
O ×2 at 0.0000 0.5000 0.5000; neighbours 2 Ti at 2.07 Å, 2 Pr at 2.67 Å
O ×2 at 0.0000 0.5000 0.0000; neighbours 2 Ti at 1.84 Å, 2 Na at 2.67 Å
Volume 223.4 Å³ per formula unit, formation energy -4520 kJ/mol

NaPrTiO4
Space group P4/nmm (No. 129), 14 atoms in the conventional cell, origin choice 2
Cell: a = 3.729 Å, c = 12.876 Å
Na ×2 at 0.2500 0.2500 0.4158; neighbours 9 O at 2.28–2.98 Å
Pr ×2 at 0.2500 0.2500 0.1083; neighbours 9 O at 2.29–2.68 Å
Ti ×2 at 0.2500 0.2500 0.7277; neighbours 6 O at 1.74–2.61 Å
O ×4 at 0.2500 0.7500 0.7646; neighbours 2 Ti at 1.92 Å, 2 Pr at 2.48 Å, 2 Na at 2.98 Å
O ×2 at 0.2500 0.2500 0.9303; neighbours 5 Pr at 2.29–2.68 Å, 1 Ti at 2.61 Å
O ×2 at 0.2500 0.2500 0.5927; neighbours 1 Ti at 1.74 Å, 5 Na at 2.28–2.64 Å
Volume 89.5 Å³ per formula unit, formation energy -2198 kJ/mol

* * *

# Crystal structure (±0.03 eV/atom)

### Na3PrV2O8
Space group P-3m1 (No. 164), 14 atoms in the conventional cell
Cell: a = 5.943 Å, c = 6.995 Å
Na ×2 at 0.3333 0.6667 0.6618; neighbours 10 O at 2.15–3.03 Å
Na ×1 at 0.0000 0.0000 0.0000; neighbours 6 O at 2.75 Å
Pr ×1 at 0.0000 0.0000 0.5000; neighbours 6 O at 2.31 Å
V ×2 at 0.3333 0.6667 0.2046; neighbours 4 O at 1.64–1.74 Å
O ×2 at 0.3333 0.6667 0.9699; neighbours 1 V at 1.64 Å, 1 Na at 2.15 Å
O ×6 at 0.1762 0.8238 0.2955; neighbours 1 V at 1.74 Å, 1 Pr at 2.31 Å, 4 Na at 2.75–3.03 Å
Volume 214.0 Å³ per formula unit, formation energy -2.567 eV/atom